# PrNiIn polymorphs (calculated, ±0.5 kcal/mol)

1) P-62m, 63.3 Å³ per formula unit, relative energy 0.0 kcal/mol; a = 7.478 Å, c = 3.924 Å
   Pr (0.415, 0.000, 0.000): 5 Ni at 2.98–3.11 Å, 6 In at 3.21–3.34 Å, 6 Pr at 3.90–3.92 Å
   In (0.754, 0.000, 0.500): 4 Ni at 2.69–2.88 Å, 2 In at 3.18 Å, 6 Pr at 3.21–3.34 Å
   Ni (0.000, 0.000, 0.000): 6 In at 2.69 Å, 3 Pr at 3.11 Å
   Ni (0.333, 0.667, 0.500): 3 In at 2.88 Å, 6 Pr at 2.98 Å

2) Amm2, 67.9 Å³ per formula unit, relative energy 7.8 kcal/mol; a = 3.922 Å, b = 4.034 Å, c = 8.581 Å
   Pr (0.000, 0.000, 0.361): 6 Ni at 2.97–3.87 Å, 6 In at 3.27 Å, 8 Pr at 3.92–4.74 Å
   In (0.500, 0.500, 0.166): 3 Ni at 2.61–2.63 Å, 6 Pr at 3.27 Å
   Ni (0.500, 0.500, 0.473): 3 In at 2.61–2.63 Å, 6 Pr at 2.97–3.87 Å